Crystal structure (computed, ±1.5 kcal/mol per atom)

U3Cu3Sn4
Space group I-43d (No. 220), 40 atoms in the conventional cell
Cell: a = 9.482 Å
U ×12 at 0.7500 0.3750 0.5000; neighbours 4 Cu at 2.90 Å, 8 Sn at 3.28 Å, 8 U at 4.43 Å
Cu ×12 at 0.2500 0.3750 0.0000; neighbours 4 Sn at 2.65 Å, 4 U at 2.90 Å
Sn ×16 at 0.4170 0.5830 0.0830; neighbours 3 Cu at 2.65 Å, 6 U at 3.28 Å
Volume 213.1 Å³ per formula unit, formation energy -70 kcal/mol
Same arrangement of atoms: U3Pd3Sb4, La3Cu3Bi4, Gd3Cu3Sb4, La3Cu3Sb4